Crystal structure (computed, machine-learned potential, ±0.03 eV/atom)

CsTmNb6Br18
Space group P-31c (No. 163), 52 atoms in the conventional cell
Cell: a = 9.624 Å, c = 18.032 Å
Cs ×2 at 0.3333 0.6667 0.7500
Tm ×2 at 0.6667 0.3333 0.7500
Nb ×12 at 0.8456 0.0378 0.5663
Br ×12 at 0.6302 0.0811 0.6617
Br ×12 at 0.0448 0.2351 0.6621
Br ×12 at 0.2792 0.4245 0.5011
Volume 723.3 Å³ per formula unit, formation energy -1.310 eV/atom